Relaxed crystal structures (computed, machine-learned potential, ±0.05 eV/atom)

SrCdPb
Space group C2/m (No. 12), 12 atoms in the conventional cell
Cell: a = 11.726 Å, b = 4.953 Å, c = 7.984 Å, β = 130.38 °
Sr ×4 at 0.4530 0.0000 0.1979; neighbours 6 Pb at 3.43–3.83 Å, 6 Cd at 3.45–3.76 Å, 4 Sr at 3.96–4.39 Å
Cd ×4 at 0.3477 0.5000 0.4108; neighbours 1 Cd at 2.86 Å, 3 Pb at 2.95–3.10 Å, 6 Sr at 3.45–3.76 Å
Pb ×4 at 0.1687 0.0000 0.2167; neighbours 3 Cd at 2.95–3.10 Å, 1 Pb at 3.15 Å, 6 Sr at 3.43–3.83 Å
Volume 88.3 Å³ per formula unit, formation energy -0.495 eV/atom

Ca2NCl
Space group R-3m (No. 166), 12 atoms in the conventional cell
Cell: a = 3.646 Å, c = 19.622 Å
Ca ×6 at 0.6667 0.3333 0.1044; neighbours 3 N at 2.43 Å, 3 Cl at 2.94 Å
N ×3 at 0.3333 0.6667 0.1667; neighbours 6 Ca at 2.43 Å
Cl ×3 at 0.6667 0.3333 0.3333; neighbours 6 Ca at 2.94 Å
Volume 75.3 Å³ per formula unit, formation energy -1.766 eV/atom
Same arrangement of atoms: NdYO2, CsPrS2, RbGdS2, RbPrSe2

CaCo4SmO12
Space group P4/mmm (No. 123), 18 atoms in the conventional cell
Cell: a = 5.232 Å, c = 7.404 Å
Ca ×1 at 0.5000 0.5000 0.0000; neighbours 12 O at 2.62–2.68 Å
Sm ×1 at 0.0000 0.0000 0.5000; neighbours 12 O at 2.55–2.62 Å
Co ×4 at 0.0000 0.5000 0.7537; neighbours 6 O at 1.82–1.88 Å
O ×8 at 0.2450 0.2450 0.2577; neighbours 2 Co at 1.85 Å, 1 Sm at 2.55 Å, 1 Ca at 2.68 Å
O ×2 at 0.0000 0.5000 0.5000; neighbours 2 Co at 1.88 Å, 2 Sm at 2.62 Å
O ×2 at 0.0000 0.5000 0.0000; neighbours 2 Co at 1.82 Å, 2 Ca at 2.62 Å
Volume 202.7 Å³ per formula unit, formation energy -1.235 eV/atom
Same arrangement of atoms: BaNdTi4O12, SrNdMn4O12, SrCaFe4O12, KPrFe4O12

Mo2Te3Se
Space group P3m1 (No. 156), 6 atoms in the conventional cell
Cell: a = 3.452 Å, c = 13.684 Å
Te ×1 at 0.3333 0.6667 0.8886; neighbours 3 Mo at 2.70 Å
Te ×1 at 0.3333 0.6667 0.6216; neighbours 3 Mo at 2.70 Å
Te ×1 at 0.6667 0.3333 0.3735; neighbours 3 Mo at 2.71 Å
Mo ×1 at 0.6667 0.3333 0.7550; neighbours 6 Te at 2.70 Å, 6 Mo at 3.45 Å
Mo ×1 at 0.3333 0.6667 0.2389; neighbours 3 Se at 2.55 Å, 3 Te at 2.71 Å
Se ×1 at 0.6667 0.3333 0.1224; neighbours 3 Mo at 2.55 Å
Volume 141.2 Å³ per formula unit, formation energy -0.426 eV/atom